Relaxed crystal structure (calculated, ±3 kJ/mol per atom)

### Na2P2O7
Space group P2_1/c (No. 14), 44 atoms in the conventional cell
Cell: a = 7.075 Å, b = 13.063 Å, c = 6.929 Å, β = 102.50 °
Na ×4; neighbours 5 O at 2.27–2.42 Å
Na ×4; neighbours 6 O at 2.30–2.56 Å
P ×4; neighbours 4 O at 1.48–1.60 Å
P ×4; neighbours 4 O at 1.48–1.60 Å
O ×4; neighbours 1 P at 1.52 Å, 1 Na at 2.30 Å
O ×4; neighbours 1 P at 1.52 Å, 1 Na at 2.34 Å
O ×4; neighbours 1 P at 1.48 Å, 3 Na at 2.38–2.42 Å
O ×4; neighbours 2 P at 1.60 Å, 1 Na at 2.52 Å
O ×4; neighbours 1 P at 1.51 Å, 2 Na at 2.27–2.56 Å
O ×4; neighbours 1 P at 1.48 Å, 2 Na at 2.33 Å
O ×4; neighbours 1 P at 1.54 Å, 1 Na at 2.35 Å
Volume 156.3 Å³ per formula unit, formation energy −2146 kJ/mol